# Crystal structures (calculated, ±3 kJ/mol per atom)

### CsEuW2O8
Space group C2/c (No. 15), 48 atoms in the conventional cell
Cell: a = 10.721 Å, b = 10.645 Å, c = 7.604 Å, β = 130.21 °
Cs ×4 at 0.0000 0.1960 0.7500
Eu ×4 at 0.0000 0.7714 0.7500
W ×8 at 0.8079 0.5034 0.7717
O ×8 at 0.8154 0.4330 0.5672
O ×8 at 0.2707 0.6576 0.8657
O ×8 at 0.0239 0.6063 0.9713
O ×8 at 0.6332 0.4240 0.6995
Volume 165.7 Å³ per formula unit, formation energy -3047 kJ/mol

---

### CsEuS2
Space group R-3m (No. 166), 12 atoms in the conventional cell
Cell: a = 4.127 Å, c = 23.912 Å
Cs ×3 at 0.0000 0.0000 0.0000
Eu ×3 at 0.6667 0.3333 0.8333
S ×6 at 0.3333 0.6667 0.8950
Volume 117.6 Å³ per formula unit, formation energy -730 kJ/mol

---

### CsF
Space group Pm-3m (No. 221), 2 atoms in the conventional cell
Cell: a = 3.595 Å
Cs ×1 at 0.0000 0.0000 0.0000
F ×1 at 0.5000 0.5000 0.5000
Volume 46.4 Å³ per formula unit, formation energy -541 kJ/mol

---

### CsF
Space group Fm-3m (No. 225), 8 atoms in the conventional cell
Cell: a = 5.957 Å
Cs ×4 at 0.5000 0.0000 0.0000
F ×4 at 0.5000 0.5000 0.0000
Volume 52.8 Å³ per formula unit, formation energy -555 kJ/mol

---

### Cs3FeF6
Space group I4/mmm (No. 139), 20 atoms in the conventional cell
Cell: a = 6.461 Å, c = 10.020 Å
Cs ×4 at 0.0000 0.5000 0.2500
Cs ×2 at 0.0000 0.0000 0.5000
Fe ×2 at 0.5000 0.5000 0.5000
F ×8 at 0.7942 0.5000 0.5000
F ×4 at 0.0000 0.0000 0.2014
Volume 209.1 Å³ per formula unit, formation energy -2752 kJ/mol

---

### Cs7Fe4F15
Space group P2_1/c (No. 14), 52 atoms in the conventional cell
Cell: a = 7.838 Å, b = 10.948 Å, c = 11.674 Å, β = 92.76 °
Cs ×4 at 0.5040 0.3172 0.9693
Cs ×4 at 0.1562 0.6538 0.3062
Cs ×4 at 0.3315 0.9964 0.1677
Cs ×2 at 0.0000 0.0000 0.5000
Fe ×4 at 0.2644 0.1713 0.7243
Fe ×4 at 0.0761 0.3381 0.4265
F ×4 at 0.6653 0.9762 0.3569
F ×4 at 0.0167 0.4003 0.2548
F ×4 at 0.1747 0.2343 0.0799
F ×4 at 0.5002 0.2511 0.2190
F ×4 at 0.8200 0.6900 0.1718
F ×4 at 0.6896 0.5905 0.6048
F ×4 at 0.1458 0.7401 0.5594
F ×2 at 0.0000 0.0000 0.0000
Volume 500.3 Å³ per formula unit, formation energy -6973 kJ/mol


# Crystal structures (±0.03 eV per atom)

### Cs4Fe3F10
Space group C2/c (No. 15), 68 atoms in the conventional cell
Cell: a = 6.241 Å, b = 14.313 Å, c = 14.063 Å, β = 90.52 °
Cs ×8 at 0.2502 0.0066 0.1066; neighbours 11 F at 2.99–3.58 Å
Cs ×8 at 0.7490 0.7894 0.6392; neighbours 10 F at 2.89–3.18 Å
Fe ×8 at 0.2523 0.1255 0.8464; neighbours 6 F at 1.93–2.21 Å
Fe ×4 at 0.7500 0.7500 0.0000; neighbours 6 F at 2.00–2.10 Å
F ×8 at 0.7528 0.0083 0.1386; neighbours 1 Fe at 1.93 Å, 5 Cs at 2.89–3.58 Å
F ×8 at 0.7517 0.2299 0.3519; neighbours 2 Fe at 2.07–2.10 Å, 4 Cs at 3.00–3.25 Å
F ×8 at 0.9649 0.1513 0.5335; neighbours 2 Fe at 2.00–2.21 Å, 4 Cs at 3.04–3.15 Å
F ×8 at 0.4717 0.8516 0.4634; neighbours 2 Fe at 2.08–2.16 Å, 4 Cs at 2.99–3.18 Å
F ×4 at 0.0000 0.8694 0.2500; neighbours 2 Fe at 2.07 Å, 4 Cs at 3.17–3.23 Å
F ×4 at 0.5000 0.1292 0.7500; neighbours 2 Fe at 2.07 Å, 4 Cs at 3.18–3.20 Å
Volume 314.1 Å³ per formula unit, formation energy -46.70 eV per formula unit

### Cs2FeF5
Space group Pnma (No. 62), 32 atoms in the conventional cell
Cell: a = 7.788 Å, b = 5.940 Å, c = 12.539 Å
Cs ×4 at 0.4914 0.7500 0.7265; neighbours 10 F at 2.95–3.21 Å
Cs ×4 at 0.1471 0.7500 0.4163; neighbours 11 F at 3.02–3.49 Å
Fe ×4 at 0.1523 0.7500 0.0624; neighbours 6 F at 1.89–2.06 Å
F ×4 at 0.2747 0.7500 0.9295; neighbours 1 Fe at 1.92 Å, 5 Cs at 2.95–3.49 Å
F ×8 at 0.2944 0.9807 0.1174; neighbours 1 Fe at 1.89 Å, 4 Cs at 3.02–3.10 Å
F ×4 at 0.0000 0.0000 0.0000; neighbours 2 Fe at 2.06 Å, 4 Cs at 3.21–3.30 Å
F ×4 at 0.0052 0.7500 0.1818; neighbours 1 Fe at 1.89 Å, 4 Cs at 3.02–3.14 Å
Volume 145.0 Å³ per formula unit, formation energy -23.22 eV per formula unit